# Relaxed crystal structure (computed, from a machine-learned potential, ±0.05 eV/atom)

### Li2BeH4
Space group P1 (No. 1), 42 atoms in the conventional cell
Cell: a = 5.298 Å, b = 6.412 Å, c = 11.672 Å, α = 87.00 °, β = 82.63 °, γ = 82.80 °
Li ×1; neighbours 5 H at 1.77–1.94 Å
Li ×1; neighbours 5 H at 1.77–2.17 Å
Li ×1; neighbours 6 H at 1.83–2.40 Å
Li ×1; neighbours 3 H at 1.91–2.29 Å
Li ×1; neighbours 6 H at 1.85–2.33 Å
Li ×1; neighbours 3 H at 1.84–1.89 Å
Li ×1; neighbours 5 H at 1.78–2.39 Å
Li ×1; neighbours 4 H at 1.81–2.03 Å
Li ×1; neighbours 6 H at 1.96–2.42 Å
Li ×1; neighbours 4 H at 1.78–2.42 Å
Li ×1; neighbours 5 H at 1.76–2.34 Å
Li ×1; neighbours 5 H at 1.80–2.14 Å
Be ×1; neighbours 2 H at 1.44–1.50 Å
Be ×1; neighbours 1 H at 1.47 Å
Be ×1; neighbours 3 H at 1.42–1.52 Å
Be ×1; neighbours 3 H at 1.43–1.48 Å
Be ×1; neighbours 3 H at 1.44–1.48 Å
Be ×1; neighbours 3 H at 1.43–1.50 Å
H ×1; neighbours 4 Li at 1.81–1.91 Å
H ×1; neighbours 1 Be at 1.47 Å, 5 Li at 1.81–2.40 Å
H ×1; neighbours 1 Be at 1.43 Å, 2 Li at 1.77–1.97 Å
H ×1; neighbours 1 Be at 1.44 Å, 2 Li at 1.89–1.91 Å
H ×1; neighbours 1 Li at 2.35 Å
H ×1; neighbours 2 Li at 2.14–2.39 Å
H ×1; neighbours 2 Be at 1.48–1.52 Å, 1 Li at 1.99 Å
H ×1; neighbours 2 Be at 1.48–1.50 Å, 1 Li at 2.03 Å
H ×1; neighbours 2 Li at 1.94–2.25 Å
H ×1; neighbours 2 Li at 2.02–2.31 Å
H ×1; neighbours 1 Be at 1.43 Å, 2 Li at 1.78–1.94 Å
H ×1; neighbours 1 Be at 1.42 Å, 2 Li at 1.83–1.91 Å
H ×1; neighbours 1 Be at 1.46 Å, 3 Li at 1.77–1.96 Å
H ×1; neighbours 1 Be at 1.48 Å, 3 Li at 1.77–2.12 Å
H ×1; neighbours 1 Be at 1.44 Å, 2 Li at 1.83–1.86 Å
H ×1; neighbours 1 Be at 1.44 Å, 2 Li at 1.78–1.90 Å
H ×1; neighbours 1 Be at 1.45 Å, 2 Li at 1.85–1.97 Å
H ×1; neighbours 1 Be at 1.50 Å, 3 Li at 1.89–2.42 Å
H ×1; neighbours 3 Li at 1.76–1.85 Å
H ×1; neighbours 3 Li at 1.80–1.84 Å
H ×1; neighbours 2 Li at 2.10–2.30 Å
H ×1; neighbours 1 Li at 2.28 Å
H ×1; neighbours 4 Li at 1.93–2.42 Å
H ×1; neighbours 3 Li at 1.81–2.32 Å
Volume 65.0 Å³ per formula unit, formation energy −0.140 eV/atom

* * *

# Relaxed crystal structures (±1.2 kcal/mol per atom)

CePr3Fe34
Space group Cm (No. 8), 76 atoms in the conventional cell
Cell: a = 9.683 Å, b = 8.560 Å, c = 12.923 Å, β = 99.43 °
Ce ×2 at 0.8410 0.5000 0.3294; neighbours 19 Fe at 3.04–3.29 Å, 4 Pr at 3.96–4.95 Å
Pr ×2 at 0.8414 0.5000 0.8294; neighbours 19 Fe at 3.06–3.30 Å, 4 Pr at 3.96–4.95 Å
Pr ×2 at 0.1584 0.5000 0.1707; neighbours 19 Fe at 3.05–3.30 Å, 3 Ce at 3.96–4.95 Å, 1 Pr at 4.94 Å
Pr ×2 at 0.1588 0.5000 0.6707; neighbours 19 Fe at 3.06–3.30 Å, 3 Pr at 3.96–4.95 Å, 1 Ce at 4.95 Å
Fe ×2 at 0.5960 0.5000 0.4514; neighbours 13 Fe at 2.40–2.77 Å, 1 Ce at 3.06 Å
Fe ×2 at 0.5965 0.5000 0.9524; neighbours 13 Fe at 2.40–2.76 Å, 1 Pr at 3.06 Å
Fe ×2 at 0.4046 0.5000 0.0485; neighbours 13 Fe at 2.40–2.76 Å, 1 Pr at 3.07 Å
Fe ×2 at 0.4038 0.5000 0.5472; neighbours 13 Fe at 2.40–2.76 Å, 1 Pr at 3.07 Å
Fe ×2 at 0.5001 0.5000 0.2501; neighbours 10 Fe at 2.44–2.62 Å, 1 Ce at 3.29 Å, 1 Pr at 3.30 Å
Fe ×2 at 0.0000 0.0000 0.7499; neighbours 10 Fe at 2.44–2.63 Å, 2 Pr at 3.29 Å
Fe ×4 at 0.2497 0.7500 0.4996; neighbours 10 Fe at 2.44–2.62 Å, 1 Ce at 3.29 Å, 1 Pr at 3.30 Å
Fe ×4 at 0.7504 0.2500 0.0004; neighbours 10 Fe at 2.44–2.63 Å, 2 Pr at 3.30 Å
Fe ×4 at 0.9993 0.7091 0.4993; neighbours 10 Fe at 2.44–2.77 Å, 1 Ce at 3.05 Å, 1 Pr at 3.06 Å
Fe ×4 at 0.0006 0.7114 0.0005; neighbours 10 Fe at 2.44–2.75 Å, 2 Pr at 3.06 Å
Fe ×4 at 0.6460 0.6449 0.1459; neighbours 10 Fe at 2.44–2.76 Å, 1 Ce at 3.04 Å, 1 Pr at 3.06 Å
Fe ×4 at 0.1439 0.1447 0.6439; neighbours 10 Fe at 2.44–2.75 Å, 2 Pr at 3.06 Å
Fe ×4 at 0.3545 0.6455 0.3545; neighbours 10 Fe at 2.44–2.76 Å, 1 Ce at 3.05 Å, 1 Pr at 3.05 Å
Fe ×4 at 0.8558 0.1445 0.8557; neighbours 10 Fe at 2.44–2.75 Å, 2 Pr at 3.06 Å
Fe ×2 at 0.1569 0.5000 0.4225; neighbours 9 Fe at 2.47–2.66 Å, 1 Ce at 3.10 Å, 2 Pr at 3.20–3.26 Å
Fe ×2 at 0.1578 0.5000 0.9236; neighbours 9 Fe at 2.46–2.66 Å, 3 Pr at 3.11–3.27 Å
Fe ×4 at 0.9060 0.7514 0.1716; neighbours 9 Fe at 2.47–2.66 Å, 1 Ce at 3.10 Å, 2 Pr at 3.20–3.26 Å
Fe ×4 at 0.9052 0.7520 0.6710; neighbours 9 Fe at 2.47–2.66 Å, 3 Pr at 3.10–3.27 Å
Fe ×2 at 0.8429 0.5000 0.0774; neighbours 9 Fe at 2.47–2.66 Å, 2 Pr at 3.10–3.20 Å, 1 Ce at 3.26 Å
Fe ×2 at 0.8417 0.5000 0.5762; neighbours 9 Fe at 2.46–2.65 Å, 2 Pr at 3.11–3.27 Å, 1 Ce at 3.19 Å
Fe ×4 at 0.0939 0.2481 0.3288; neighbours 9 Fe at 2.46–2.65 Å, 1 Pr at 3.10 Å, 2 Ce at 3.20–3.26 Å
Fe ×4 at 0.0948 0.2478 0.8289; neighbours 9 Fe at 2.47–2.66 Å, 3 Pr at 3.10–3.27 Å
Volume 528.3 Å³ per formula unit, formation energy 32 kcal/mol

NdDyZn2
Space group Fm-3m (No. 225), 16 atoms in the conventional cell
Cell: a = 7.183 Å
Nd ×4 at 0.5000 0.5000 0.0000; neighbours 8 Zn at 3.11 Å, 6 Dy at 3.59 Å
Dy ×4 at 0.0000 0.0000 0.5000; neighbours 8 Zn at 3.11 Å, 6 Nd at 3.59 Å
Zn ×8 at 0.7500 0.7500 0.2500; neighbours 4 Dy at 3.11 Å, 4 Nd at 3.11 Å
Volume 92.6 Å³ per formula unit, formation energy -32 kcal/mol
Same arrangement of atoms: NdErIn2, YbHoCd2, MgYZn2, NaEuAu2

YRu3
Space group Pm-3m (No. 221), 4 atoms in the conventional cell
Cell: a = 4.009 Å
Y ×1 at 0.0000 0.0000 0.0000; neighbours 12 Ru at 2.83 Å, 6 Y at 4.01 Å
Ru ×3 at 0.0000 0.5000 0.5000; neighbours 8 Ru at 2.83 Å, 4 Y at 2.83 Å
Volume 64.4 Å³ per formula unit, formation energy 21 kcal/mol
Same arrangement of atoms: YbPd3, CsHo3, YGa3, LaPb3

Sc2RuPt
Space group Fm-3m (No. 225), 16 atoms in the conventional cell
Cell: a = 6.427 Å
Sc ×8 at 0.2500 0.7500 0.2500; neighbours 4 Pt at 2.78 Å, 4 Ru at 2.78 Å, 6 Sc at 3.21 Å
Ru ×4 at 0.0000 0.0000 0.5000; neighbours 8 Sc at 2.78 Å, 6 Pt at 3.21 Å
Pt ×4 at 0.0000 0.0000 0.0000; neighbours 8 Sc at 2.78 Å, 6 Ru at 3.21 Å
Volume 66.4 Å³ per formula unit, formation energy -89 kcal/mol
Same arrangement of atoms: EuAg2In, Pd2AgCd, PdCuAl2, MoFe2Al